## Relaxed crystal structure (computed, ±0.03 eV/atom)

BaNi4SmO12
Space group P4/mmm (No. 123), 18 atoms in the conventional cell
Cell: a = 5.342 Å, c = 7.510 Å
Ba ×1 at 0.5000 0.5000 0.0000
Sm ×1 at 0.0000 0.0000 0.5000
Ni ×4 at 0.0000 0.5000 0.7533
O ×8 at 0.2378 0.2378 0.7264
O ×2 at 0.0000 0.5000 0.5000
O ×2 at 0.0000 0.5000 0.0000
Volume 214.3 Å³ per formula unit, formation energy -0.989 eV/atom
Same arrangement of atoms: KNdFe4O12, SrCaFe4O12, SrNi4SmO12, BaNdMn4O12


## Relaxed crystal structures (±1.2 kcal/mol per atom)

### SmMn8Ni4
Space group I4/mmm (No. 139), 26 atoms in the conventional cell
Cell: a = 8.564 Å, c = 4.794 Å
Sm ×2; neighbours 4 Ni at 3.03 Å, 16 Mn at 3.15–3.26 Å, 2 Sm at 4.79 Å
Mn ×8; neighbours 6 Mn at 2.40–2.46 Å, 4 Ni at 2.61 Å, 2 Sm at 3.26 Å
Mn ×8; neighbours 6 Mn at 2.46–2.89 Å, 4 Ni at 2.56–2.59 Å, 2 Sm at 3.15 Å
Ni ×8; neighbours 5 Ni at 2.51–2.98 Å, 8 Mn at 2.56–2.61 Å, 1 Sm at 3.03 Å
Volume 175.8 Å³ per formula unit, formation energy -2 kcal/mol
Same arrangement of atoms: YCr4Fe8, CeMn8Fe4, TbV4Fe8

### Y3Ni13B2
Space group P6/mmm (No. 191), 18 atoms in the conventional cell
Cell: a = 4.928 Å, c = 10.875 Å
Y ×2; neighbours 18 Ni at 2.85–3.25 Å, 2 Y at 3.57–3.73 Å
Y ×1; neighbours 6 B at 2.85 Å, 12 Ni at 2.86 Å, 2 Y at 3.57 Å
Ni ×6; neighbours 2 B at 2.03 Å, 7 Ni at 2.46–2.91 Å, 4 Y at 2.86–3.25 Å
Ni ×4; neighbours 9 Ni at 2.43–2.85 Å, 3 Y at 2.85 Å
Ni ×3; neighbours 8 Ni at 2.43–2.46 Å, 4 Y at 3.09 Å
B ×2; neighbours 6 Ni at 2.03 Å, 3 Y at 2.85 Å
Volume 228.8 Å³ per formula unit, formation energy -175 kcal/mol
Same arrangement of atoms: Tb3Ni13B2, Pr3Co13B2, Ho3Ni13B2, Y3Co13B2

### K2FeH3P2O8F2
Space group P1 (No. 1), 36 atoms in the conventional cell
Cell: a = 7.851 Å, b = 8.276 Å, c = 8.780 Å, α = 108.49 °, β = 96.71 °, γ = 91.26 °
K ×1; neighbours 7 O at 2.63–3.06 Å, 2 F at 2.68–2.72 Å
K ×1; neighbours 8 O at 2.64–3.53 Å, 1 F at 2.84 Å
K ×1; neighbours 4 O at 2.54–2.80 Å, 1 F at 2.55 Å
K ×1; neighbours 6 O at 2.67–3.47 Å, 2 F at 2.73–2.96 Å
Fe ×1; neighbours 2 F at 1.87 Å, 3 O at 1.90–1.97 Å
Fe ×1; neighbours 1 H at 1.70 Å, 3 O at 1.83–2.28 Å, 1 F at 1.91 Å
P ×1; neighbours 4 O at 1.47–1.62 Å
P ×1; neighbours 3 O at 1.54–1.67 Å
P ×1; neighbours 2 O at 1.52–1.73 Å, 1 F at 1.61 Å
P ×1; neighbours 1 H at 1.39 Å, 3 O at 1.47–1.70 Å
H ×1; neighbours 1 O at 0.99 Å
H ×1; neighbours 1 O at 0.98 Å
H ×1; neighbours 1 Fe at 1.70 Å
H ×1; neighbours 1 P at 1.39 Å
H ×1; neighbours 1 O at 0.97 Å
H ×1; neighbours 1 O at 0.98 Å
O ×1; neighbours 1 O at 1.51 Å, 1 Fe at 1.93 Å, 3 K at 2.68–3.53 Å
O ×1; neighbours 1 H at 0.98 Å, 1 O at 1.45 Å, 1 K at 2.73 Å
O ×1; neighbours 1 P at 1.54 Å, 1 Fe at 1.93 Å
O ×1; neighbours 1 P at 1.48 Å, 2 K at 2.63–2.67 Å
O ×1; neighbours 1 H at 0.99 Å, 1 O at 1.45 Å, 2 K at 2.75–2.94 Å
O ×1; neighbours 1 P at 1.47 Å, 1 K at 2.54 Å
O ×1; neighbours 1 O at 1.51 Å, 1 Fe at 1.90 Å, 2 K at 2.92–3.47 Å
O ×1; neighbours 1 P at 1.52 Å, 1 Fe at 1.97 Å, 2 K at 2.88–3.06 Å
O ×1; neighbours 1 O at 1.54 Å, 1 P at 1.67 Å, 2 K at 2.70–2.97 Å
O ×1; neighbours 1 O at 1.45 Å, 1 P at 1.62 Å, 2 K at 3.01–3.17 Å
O ×1; neighbours 2 P at 1.55–1.73 Å, 1 K at 2.85 Å
O ×1; neighbours 1 H at 0.97 Å, 1 Fe at 1.83 Å, 2 K at 2.64–2.80 Å
O ×1; neighbours 2 P at 1.54–1.70 Å, 1 K at 3.01 Å
O ×1; neighbours 1 O at 1.54 Å, 1 P at 1.66 Å, 1 K at 2.66 Å
O ×1; neighbours 1 P at 1.47 Å, 1 Fe at 2.28 Å, 1 K at 2.80 Å
O ×1; neighbours 1 H at 0.98 Å, 1 O at 1.45 Å, 2 K at 2.92 Å
F ×1; neighbours 1 Fe at 1.88 Å, 2 K at 2.55–2.68 Å
F ×1; neighbours 1 Fe at 1.91 Å, 2 K at 2.72 Å
F ×1; neighbours 1 P at 1.61 Å, 1 K at 2.96 Å
F ×1; neighbours 1 Fe at 1.87 Å, 1 K at 2.84 Å
Volume 268.1 Å³ per formula unit, formation energy -636 kcal/mol

### Pd3Pb2As
Space group Cmc2_1 (No. 36), 24 atoms in the conventional cell
Cell: a = 11.818 Å, b = 6.769 Å, c = 5.762 Å
As ×4; neighbours 6 Pd at 2.47–2.56 Å, 2 Pb at 3.21 Å
Pd ×8; neighbours 2 As at 2.49–2.52 Å, 4 Pb at 2.71–3.28 Å, 4 Pd at 2.90–3.08 Å
Pd ×4; neighbours 2 As at 2.47–2.56 Å, 4 Pb at 2.79–2.85 Å, 4 Pd at 2.97–3.08 Å
Pb ×8; neighbours 6 Pd at 2.71–3.28 Å, 1 As at 3.21 Å, 4 Pb at 3.53–3.64 Å
Volume 115.2 Å³ per formula unit, formation energy -52 kcal/mol

### Na2ZnTaP3O12
Space group Cc (No. 9), 76 atoms in the conventional cell
Cell: a = 15.127 Å, b = 8.716 Å, c = 8.797 Å, β = 124.41 °
Na ×4; neighbours 8 O at 2.32–2.72 Å
Na ×4; neighbours 6 O at 2.32–2.87 Å
Ta ×4; neighbours 6 O at 1.91–2.04 Å
Zn ×4; neighbours 6 O at 1.94–2.15 Å
P ×4; neighbours 4 O at 1.48–1.60 Å
P ×4; neighbours 4 O at 1.49–1.58 Å
P ×4; neighbours 4 O at 1.47–1.59 Å
O ×4; neighbours 1 P at 1.50 Å, 1 Zn at 2.08 Å, 1 Na at 2.33 Å
O ×4; neighbours 1 P at 1.49 Å, 1 Zn at 1.97 Å, 1 Na at 2.51 Å
O ×4; neighbours 1 P at 1.47 Å, 1 Zn at 1.94 Å
O ×4; neighbours 1 P at 1.58 Å, 1 Ta at 2.02 Å, 1 Na at 2.45 Å
O ×4; neighbours 1 P at 1.60 Å, 1 Ta at 1.94 Å, 1 Na at 2.72 Å
O ×4; neighbours 1 P at 1.59 Å, 1 Ta at 1.91 Å
O ×4; neighbours 1 P at 1.50 Å, 1 Zn at 2.11 Å, 2 Na at 2.40–2.43 Å
O ×4; neighbours 1 P at 1.48 Å, 1 Zn at 2.04 Å, 1 Na at 2.32 Å
O ×4; neighbours 1 P at 1.50 Å, 1 Zn at 2.15 Å, 2 Na at 2.32–2.36 Å
O ×4; neighbours 1 P at 1.57 Å, 1 Ta at 2.04 Å, 2 Na at 2.41–2.59 Å
O ×4; neighbours 1 P at 1.56 Å, 1 Ta at 1.95 Å, 1 Na at 2.87 Å
O ×4; neighbours 1 P at 1.58 Å, 1 Ta at 2.02 Å, 2 Na at 2.46–2.64 Å
Volume 239.2 Å³ per formula unit, formation energy -1127 kcal/mol

### ZnNiCr4O8
Space group F-43m (No. 216), 56 atoms in the conventional cell
Cell: a = 8.303 Å
Zn ×4; neighbours 4 O at 1.96 Å
Cr ×16; neighbours 6 O at 1.98 Å
Ni ×4; neighbours 4 O at 1.96 Å
O ×16; neighbours 1 Zn at 1.96 Å, 3 Cr at 1.98 Å
O ×16; neighbours 1 Ni at 1.96 Å, 3 Cr at 1.99 Å
Volume 143.1 Å³ per formula unit, formation energy -696 kcal/mol
Same arrangement of atoms: CuCr4GaS8, CuFeRh4Se8, AgCdCr4Se8, CoCuCr4S8


## Mixtures of solids and their lowest-energy products at 0 K

Sm2O3 + 3 Al = SmAl2 + SmAlO3   -141 ± 15 kJ/mol
CoCl2 + BiCl3: no products of lower energy found
YbCl3 + Ni: no products of lower energy found
MnO2 + HgO: no products of lower energy found
PdS + BeS: no products of lower energy found
Ho2Se3 + 2 Tb = Ho + HoSe + 2 TbSe   -146 ± 30 kJ/mol


15 Sm2O3 + 15 Sb2O3 ⟶ 4 Sb + 4 Sm3Sb5O12 + 6 Sm3SbO7   -1502 ± 80 kJ/mol
SnSe2 + 2 Zn ⟶ Sn + 2 ZnSe   -231 ± 18 kJ/mol
SrO + Pt: no products of lower energy found
3 FeCl2 + 2 Pm ⟶ 3 Fe + 2 PmCl3   -904 ± 20 kJ/mol
La2S3 + TiS2: no products of lower energy found
5 K2Te + HgTe ⟶ Hg + 2 K5Te3   -15 ± 60 kJ/mol
NiBr2 + 6 Hg ⟶ Hg2Br2 + NiHg4   -14 ± 17 kJ/mol
NdI3 + Co: no products of lower energy found
SmI3 + PbI2: no products of lower energy found
11 HoCl3 + 11 Eu ⟶ 6 Ho + 11 EuCl2 + Ho5Cl11   -2166 ± 80 kJ/mol